## Relaxed crystal structures (computed, ±0.7 kcal/mol per atom)

K2Cu3Se4O12
Space group P-1 (No. 2), 21 atoms in the conventional cell
Cell: a = 5.427 Å, b = 7.089 Å, c = 8.311 Å, α = 95.49 °, β = 108.47 °, γ = 92.66 °
K ×2 at 0.8472 0.4124 0.7033; neighbours 11 O at 2.71–3.53 Å
Cu ×2 at 0.6049 0.2679 0.2224; neighbours 5 O at 1.93–2.47 Å
Cu ×1 at 0.0000 0.0000 0.0000; neighbours 6 O at 1.96–2.35 Å
Se ×2 at 0.4280 0.1912 0.8716; neighbours 3 O at 1.65–1.75 Å
Se ×2 at 0.1998 0.1350 0.4192; neighbours 3 O at 1.69 Å
O ×2 at 0.5602 0.7191 0.6034; neighbours 1 Se at 1.69 Å, 1 Cu at 1.93 Å, 2 K at 2.77–2.84 Å
O ×2 at 0.7284 0.2424 0.0247; neighbours 1 Se at 1.72 Å, 2 Cu at 1.96–2.35 Å, 2 K at 3.26–3.39 Å
O ×2 at 0.9502 0.2763 0.3901; neighbours 1 Se at 1.69 Å, 1 Cu at 1.94 Å, 2 K at 2.71–2.92 Å
O ×2 at 0.3715 0.3828 0.7722; neighbours 1 Se at 1.65 Å, 1 Cu at 2.47 Å, 2 K at 2.74–2.82 Å
O ×2 at 0.8843 0.0292 0.7553; neighbours 1 Se at 1.70 Å, 1 Cu at 1.96 Å, 1 K at 2.80 Å
O ×2 at 0.7263 0.7880 0.9721; neighbours 1 Se at 1.75 Å, 2 Cu at 1.99 Å, 2 K at 3.43–3.53 Å
Volume 300.9 Å³ per formula unit, formation energy -557 kcal/mol

Nd4Mo31O56
Space group P1 (No. 1), 91 atoms in the conventional cell
Cell: a = 9.916 Å, b = 11.121 Å, c = 11.793 Å, α = 118.09 °, β = 114.68 °, γ = 90.18 °
Nd: neighbours 12 O at 2.33–3.19 Å
Mo: neighbours 5 to 6 O at 1.84–2.19 Å, 3 to 6 Mo at 2.56–2.88 Å
O: neighbours 2 to 4 Mo at 1.84–2.19 Å, 0 to 1 Nd at 2.33–3.19 Å
Volume 1009.6 Å³ per formula unit, formation energy -4458 kcal/mol